Reaction energies between solids at 0 K (computed)

3 LiBr + ScCl3 = 3 LiCl + ScBr3   0.46 ± 0.07 eV
3 Cs2O + 2 NdCl3 = 6 CsCl + Nd2O3   −14.27 ± 0.3 eV
2 LaN + Lu2Se3 = La2Se3 + 2 LuN   −3.29 ± 0.3 eV
Al2Te3 + 2 GaN = 2 AlN + Ga2Te3   −3.00 ± 0.3 eV


Polymorphs of LiBr (±1.3 kJ/mol)

1) P6_3mc, 48.5 Å³ per formula unit, relative energy 0.5 kJ/mol; a = 4.113 Å, c = 6.627 Å
   Li (0.667, 0.333, 0.877): 4 Br at 2.51 Å
   Br (0.667, 0.333, 0.498): 4 Li at 2.51 Å
2) Fm-3m, 39.7 Å³ per formula unit, relative energy 0.0 kJ/mol; a = 5.415 Å
   Li (0.500, 0.000, 0.000): 6 Br at 2.71 Å
   Br (0.000, 0.000, 0.000): 6 Li at 2.71 Å


Reaction energies between solids at 0 K

2 LiBr + FeBr2 -> Li2FeBr4
Formation energies (eV): LiBr -3.57; FeBr2 -2.43; Li2FeBr4 -9.56.
ΔE = 1×(-9.56) − 2×(-3.57) − 1×(-2.43) = 0.01 ± 0.05 eV

BaTe + Dy2Te3 -> BaDy2Te4
Formation energies (eV): BaTe -4.2028; Dy2Te3 -8.2651; BaDy2Te4 -12.8034.
ΔE = 1×(-12.8034) − 1×(-4.2028) − 1×(-8.2651) ≈ -0.34 ± 0.2 eV

4 BaO + 3 Tm2O3 -> Ba4Tm6O13
Formation energies (eV): BaO -5.73; Tm2O3 -19.70; Ba4Tm6O13 -81.40.
ΔE = 1×(-81.40) − 4×(-5.73) − 3×(-19.70) = 0.62 ± 0.4 eV


2 LiBr + BaTe → Li2Te + BaBr2   0 ± 17 kJ/mol
3 BeF2 + Sc2Se3 → 3 BeSe + 2 ScF3   140 ± 40 kJ/mol
ZnI2 + CdF2 → ZnF2 + CdI2   -55 ± 4 kJ/mol
3 BeBr2 + Nd2Se3 → 3 BeSe + 2 NdBr3   -166 ± 40 kJ/mol
2 AgF + CaBr2 → 2 AgBr + CaF2   -340 ± 5 kJ/mol
Zn3N2 + 2 ScCl3 → 3 ZnCl2 + 2 ScN   -159 ± 40 kJ/mol
Y2Te3 + 2 NdF3 → 2 YF3 + Nd2Te3   -90 ± 40 kJ/mol
2 BeS + ZrF4 → 2 BeF2 + ZrS2   -140 ± 20 kJ/mol


LiBr + NaF ⟶ LiF + NaBr   -0.56 ± 0.03 eV
3 MgCl2 + 2 LaI3 ⟶ 3 MgI2 + 2 LaCl3   0.25 ± 0.12 eV


6 LiBr + Y2Te3 → 3 Li2Te + 2 YBr3   1.75 ± 0.5 eV
2 K2S + ZrSe2 → 2 K2Se + ZrS2   -0.83 ± 0.3 eV
3 K2Te + Nd2S3 → 3 K2S + Nd2Te3   2.88 ± 0.4 eV
Zn3N2 + Nd2Te3 → 3 ZnTe + 2 NdN   -1.11 ± 0.3 eV